# Relaxed crystal structure (calculated, ±0.03 eV/atom)

AgZnBiO5
Space group P2_1/c (No. 14), 32 atoms in the conventional cell
Cell: a = 6.466 Å, b = 10.185 Å, c = 8.868 Å, β = 127.82 °
Zn ×4 at 0.8511 0.1200 0.9009; neighbours 5 O at 1.99–2.13 Å
Ag ×4 at 0.1632 0.3873 0.9971; neighbours 4 O at 1.97–2.04 Å
Bi ×4 at 0.5505 0.8822 0.8946; neighbours 6 O at 2.03–2.21 Å
O ×4 at 0.7916 0.9282 0.8285; neighbours 2 Zn at 2.02–2.13 Å, 1 Bi at 2.03 Å
O ×4 at 0.2118 0.9328 0.6168; neighbours 2 Ag at 2.03–2.04 Å, 1 Bi at 2.12 Å
O ×4 at 0.4738 0.8184 0.3519; neighbours 1 Ag at 1.99 Å, 1 Zn at 2.01 Å, 1 Bi at 2.08 Å
O ×4 at 0.6488 0.4161 0.4985; neighbours 1 Zn at 2.00 Å, 2 Bi at 2.04–2.18 Å
O ×4 at 0.9120 0.7171 0.6322; neighbours 1 Ag at 1.97 Å, 1 Zn at 1.99 Å, 1 Bi at 2.21 Å
Volume 115.3 Å³ per formula unit, formation energy -0.653 eV/atom

* * *

# Relaxed crystal structures (±5 kJ/mol per atom)

### Pr3AlN
Space group Pm-3m (No. 221), 5 atoms in the conventional cell
Cell: a = 4.954 Å
Pr ×3 at 0.0000 0.0000 0.5000; neighbours 2 N at 2.48 Å, 4 Al at 3.50 Å, 8 Pr at 3.50 Å
Al ×1 at 0.5000 0.5000 0.5000; neighbours 12 Pr at 3.50 Å
N ×1 at 0.0000 0.0000 0.0000; neighbours 6 Pr at 2.48 Å
Volume 121.6 Å³ per formula unit, formation energy -407 kJ/mol

### Li10Ni2Mn3Cr3O16
Space group P1 (No. 1), 34 atoms in the conventional cell
Cell: a = 5.788 Å, b = 5.862 Å, c = 9.671 Å, α = 90.96 °, β = 90.59 °, γ = 118.93 °
Li ×1 at 0.0146 0.9894 0.4842; neighbours 4 O at 1.80–1.85 Å
Li ×1 at 0.2037 0.3977 0.0623; neighbours 6 O at 1.89–2.41 Å
Li ×1 at 0.3521 0.6717 0.2802; neighbours 6 O at 2.02–2.22 Å
Li ×1 at 0.6877 0.3428 0.7808; neighbours 6 O at 2.04–2.15 Å
Li ×1 at 0.8225 0.1901 0.5634; neighbours 6 O at 1.93–2.48 Å
Li ×1 at 0.4001 0.1852 0.5657; neighbours 6 O at 1.92–2.42 Å
Li ×1 at 0.2112 0.8113 0.0570; neighbours 6 O at 1.89–2.39 Å
Li ×1 at 0.6187 0.7924 0.0566; neighbours 5 O at 1.95–2.31 Å
Li ×1 at 0.8015 0.5949 0.5529; neighbours 5 O at 1.92–2.43 Å
Li ×1 at 0.0167 0.0145 0.9842; neighbours 4 O at 1.81–1.83 Å
Mn ×1 at 0.8469 0.1691 0.2869; neighbours 6 O at 1.94–2.25 Å
Mn ×1 at 0.6788 0.8351 0.7847; neighbours 6 O at 1.92–2.17 Å
Mn ×1 at 0.8454 0.6599 0.2848; neighbours 6 O at 1.91–2.22 Å
Cr ×1 at 0.1860 0.3433 0.7870; neighbours 6 O at 1.99–2.02 Å
Cr ×1 at 0.3520 0.1673 0.2864; neighbours 6 O at 1.99–2.03 Å
Cr ×1 at 0.1847 0.8354 0.7862; neighbours 6 O at 1.99–2.04 Å
Ni ×1 at 0.3434 0.6566 0.5281; neighbours 6 O at 2.09–2.15 Å
Ni ×1 at 0.6803 0.3347 0.0276; neighbours 6 O at 2.06–2.23 Å
O ×1 at 0.3398 0.1661 0.9038; neighbours 4 Li at 1.83–2.41 Å, 2 Cr at 2.02 Å, 1 Ni at 2.08 Å
O ×1 at 0.1668 0.3127 0.4040; neighbours 4 Li at 1.85–2.41 Å, 1 Mn at 1.96 Å, 1 Cr at 2.01 Å, 1 Ni at 2.11 Å
O ×1 at 0.5315 0.0217 0.1675; neighbours 3 Li at 1.95–2.12 Å, 1 Mn at 1.95 Å, 1 Cr at 2.00 Å, 1 Ni at 2.12 Å
O ×1 at 0.0309 0.5124 0.6670; neighbours 3 Li at 1.93–2.08 Å, 2 Cr at 2.00 Å, 1 Ni at 2.10 Å
O ×1 at 0.1780 0.8346 0.3953; neighbours 3 Li at 1.81–2.42 Å, 1 Mn at 1.98 Å, 1 Cr at 2.03 Å, 1 Ni at 2.15 Å
O ×1 at 0.8517 0.1673 0.8965; neighbours 3 Li at 1.81–2.40 Å, 1 Mn at 2.00 Å, 1 Cr at 2.02 Å, 1 Ni at 2.12 Å
O ×1 at 0.5084 0.5104 0.6719; neighbours 3 Li at 1.92–2.04 Å, 1 Mn at 1.97 Å, 1 Cr at 2.00 Å, 1 Ni at 2.09 Å
O ×1 at 0.5218 0.4902 0.1714; neighbours 3 Li at 1.94–2.05 Å, 1 Mn at 1.95 Å, 1 Cr at 2.02 Å, 1 Ni at 2.10 Å
O ×1 at 0.3297 0.6618 0.9092; neighbours 3 Li at 1.96–2.03 Å, 2 Cr at 1.99 Å, 1 Mn at 2.16 Å
O ×1 at 0.6726 0.3023 0.4085; neighbours 2 Mn at 1.94–2.22 Å, 1 Cr at 1.99 Å, 3 Li at 2.00–2.08 Å
O ×1 at 0.5072 0.9753 0.6699; neighbours 3 Li at 1.92–2.15 Å, 1 Mn at 1.92 Å, 1 Cr at 2.00 Å, 1 Ni at 2.11 Å
O ×1 at 0.0002 0.5149 0.1628; neighbours 3 Li at 1.89–2.09 Å, 2 Mn at 1.91–2.17 Å, 1 Ni at 2.06 Å
O ×1 at 0.6859 0.8027 0.4091; neighbours 4 Li at 1.81–2.48 Å, 2 Mn at 1.93–2.25 Å, 1 Ni at 2.10 Å
O ×1 at 0.8514 0.6914 0.9005; neighbours 4 Li at 1.83–2.37 Å, 1 Mn at 1.95 Å, 1 Cr at 2.04 Å, 1 Ni at 2.23 Å
O ×1 at 0.0427 0.0184 0.6698; neighbours 4 Li at 1.80–2.43 Å, 2 Cr at 1.99 Å, 1 Mn at 2.17 Å
O ×1 at 0.0218 0.0288 0.1709; neighbours 4 Li at 1.81–2.32 Å, 2 Mn at 1.94–2.21 Å, 1 Cr at 2.00 Å
Volume 287.1 Å³ per formula unit, formation energy -6831 kJ/mol

### Mg3Pb6WTe2O18
Space group P-3m1 (No. 164), 30 atoms in the conventional cell
Cell: a = 5.606 Å, c = 13.726 Å
Mg ×1 at 0.0000 0.0000 0.0000; neighbours 6 O at 2.06 Å
Mg ×2 at 0.3333 0.6667 0.6660; neighbours 6 O at 2.04–2.06 Å
Te ×2 at 0.3333 0.6667 0.1666; neighbours 6 O at 1.91 Å
Pb ×2 at 0.3333 0.6667 0.9163; neighbours 12 O at 2.80 Å
Pb ×2 at 0.6667 0.3333 0.5834; neighbours 12 O at 2.80 Å
Pb ×2 at 0.0000 0.0000 0.2506; neighbours 12 O at 2.80 Å
W ×1 at 0.0000 0.0000 0.5000; neighbours 6 O at 1.92 Å
O ×6 at 0.8273 0.1727 0.9135; neighbours 1 Te at 1.91 Å, 1 Mg at 2.06 Å, 4 Pb at 2.80 Å
O ×6 at 0.1611 0.8389 0.5806; neighbours 1 W at 1.92 Å, 1 Mg at 2.04 Å, 4 Pb at 2.80 Å
O ×6 at 0.4935 0.5065 0.2471; neighbours 1 Te at 1.91 Å, 1 Mg at 2.06 Å, 4 Pb at 2.80 Å
Volume 373.6 Å³ per formula unit, formation energy -5045 kJ/mol

### Rb2CO3
Space group Pnma (No. 62), 24 atoms in the conventional cell
Cell: a = 6.987 Å, b = 5.965 Å, c = 9.965 Å
Rb ×4 at 0.7633 0.2500 0.4150; neighbours 9 O at 2.96–3.32 Å
Rb ×4 at 0.5590 0.7500 0.2493; neighbours 6 O at 2.73–2.88 Å
C ×4 at 0.7739 0.2500 0.0825; neighbours 3 O at 1.29 Å
O ×8 at 0.3223 0.4370 0.3619; neighbours 1 C at 1.29 Å, 5 Rb at 2.73–3.32 Å
O ×4 at 0.1775 0.2500 0.5279; neighbours 1 C at 1.29 Å, 5 Rb at 2.76–3.10 Å
Volume 103.8 Å³ per formula unit, formation energy -1139 kJ/mol

### Li3Ni3TeO8
Space group C2/m (No. 12), 30 atoms in the conventional cell
Cell: a = 10.240 Å, b = 5.897 Å, c = 5.918 Å, β = 125.06 °
Li ×2 at 0.5000 0.5000 0.5000; neighbours 6 O at 2.13–2.32 Å
Li ×4 at 0.7500 0.2500 0.0000; neighbours 6 O at 2.10–2.16 Å
Ni ×2 at 0.0000 0.5000 0.0000; neighbours 6 O at 1.88–2.06 Å
Ni ×4 at 0.7500 0.7500 0.5000; neighbours 6 O at 2.04–2.10 Å
Te ×2 at 0.0000 0.0000 0.0000; neighbours 6 O at 1.91–1.92 Å
O ×4 at 0.7240 0.0000 0.2385; neighbours 3 Ni at 1.88–2.04 Å, 3 Li at 2.16–2.32 Å
O ×4 at 0.7273 0.5000 0.2317; neighbours 1 Te at 1.91 Å, 2 Ni at 2.08 Å, 2 Li at 2.12 Å
O ×8 at 0.9996 0.2344 0.7738; neighbours 1 Te at 1.92 Å, 2 Ni at 2.06–2.10 Å, 2 Li at 2.10–2.13 Å
Volume 146.3 Å³ per formula unit, formation energy -2261 kJ/mol

### K6Ba2CaU6O24
Space group Cmme (No. 67), 156 atoms in the conventional cell
Cell: a = 8.611 Å, b = 12.272 Å, c = 24.257 Å
K ×8 at 0.7741 0.2500 0.2567; neighbours 12 O at 2.87–3.32 Å
K ×4 at 0.7500 0.2500 0.0000; neighbours 12 O at 3.00–3.07 Å
K ×8 at 0.7500 0.0000 0.1226; neighbours 12 O at 2.97–3.15 Å
K ×4 at 0.2500 0.2500 0.5000; neighbours 12 O at 3.07–3.15 Å
Ba ×8 at 0.7500 0.0000 0.6270; neighbours 12 O at 2.92–3.08 Å
Ca ×4 at 0.0000 0.7500 0.1243; neighbours 6 O at 2.33–2.37 Å
U ×8 at 0.0000 0.9980 0.2468; neighbours 6 O at 1.90–2.16 Å
U ×4 at 0.0000 0.5000 0.0000; neighbours 6 O at 1.94–2.15 Å
U ×4 at 0.0000 0.2500 0.1239; neighbours 6 O at 1.94–2.15 Å
U ×4 at 0.5000 0.0000 0.5000; neighbours 6 O at 1.88–2.17 Å
U ×4 at 0.0000 0.2500 0.6262; neighbours 6 O at 1.88–2.17 Å
O ×8 at 0.0000 0.1008 0.3053; neighbours 1 U at 1.90 Å, 2 K at 2.92 Å, 2 Ba at 2.98 Å
O ×8 at 0.0000 0.8796 0.3129; neighbours 2 U at 2.16 Å, 2 Ba at 2.99 Å, 2 K at 3.16 Å
O ×8 at 0.2500 0.0000 0.2524; neighbours 2 U at 2.16 Å, 1 Ba at 2.92 Å, 3 K at 3.08–3.15 Å
O ×8 at 0.0000 0.6118 0.1902; neighbours 1 U at 1.92 Å, 1 Ca at 2.33 Å, 4 K at 3.03–3.32 Å
O ×8 at 0.0000 0.6118 0.0567; neighbours 1 U at 1.94 Å, 1 Ca at 2.36 Å, 4 K at 3.01–3.07 Å
O ×8 at 0.0000 0.3753 0.0619; neighbours 2 U at 2.14 Å, 4 K at 3.02–3.04 Å
O ×8 at 0.0000 0.3731 0.1869; neighbours 2 U at 2.15 Å, 4 K at 2.99–3.08 Å
O ×4 at 0.7500 0.0000 0.0000; neighbours 2 U at 2.15 Å, 4 K at 2.97–3.07 Å
O ×8 at 0.7749 0.2500 0.1233; neighbours 1 U at 1.94 Å, 1 Ca at 2.37 Å, 4 K at 3.00–3.24 Å
O ×8 at 0.0000 0.6022 0.5580; neighbours 1 U at 1.88 Å, 2 Ba at 3.00 Å, 2 K at 3.15 Å
O ×8 at 0.0000 0.3785 0.5652; neighbours 2 U at 2.16 Å, 2 Ba at 3.02 Å, 2 K at 3.10 Å
O ×4 at 0.7500 0.0000 0.5000; neighbours 2 U at 2.15 Å, 2 K at 3.07 Å, 2 Ba at 3.08 Å
O ×8 at 0.7813 0.2500 0.6264; neighbours 1 U at 1.88 Å, 2 K at 2.87–3.08 Å, 2 Ba at 3.08 Å
Volume 640.8 Å³ per formula unit, formation energy -11818 kJ/mol